# Relaxed crystal structure (computed, ±0.05 eV/atom)

LiBa2Ge3
Space group Fddd (No. 70), 96 atoms in the conventional cell, origin choice 2
Cell: a = 8.850 Å, b = 15.379 Å, c = 19.281 Å
Ba ×16 at 0.3750 0.3750 0.7506
Ba ×16 at 0.3750 0.3750 0.4977
Li ×16 at 0.8750 0.5423 0.3750
Ge ×32 at 0.1301 0.7932 0.8713
Ge ×16 at 0.6250 0.4610 0.6250
Volume 164.0 Å³ per formula unit, formation energy -0.640 eV/atom